# Crystal structure (calculated, ±0.7 kcal/mol per atom)

LaTb3Mo4O14
Space group R-3m (No. 166), 66 atoms in the conventional cell
Cell: a = 7.275 Å, c = 18.053 Å
La ×3 at 0.0000 0.0000 0.5000; neighbours 8 O at 2.34–2.53 Å
Tb ×9 at 0.3333 0.1667 0.6667; neighbours 8 O at 2.20–2.50 Å
Mo ×3 at 0.3333 0.6667 0.6667; neighbours 6 O at 2.01 Å
Mo ×9 at 0.0000 0.5000 0.5000; neighbours 6 O at 2.03–2.05 Å
O ×18 at 0.3916 0.1958 0.5317; neighbours 2 Mo at 2.03 Å, 1 Tb at 2.46 Å, 1 La at 2.53 Å
O ×18 at 0.9442 0.4721 0.3879; neighbours 2 Mo at 2.01–2.05 Å, 2 Tb at 2.50 Å
O ×6 at 0.0000 0.0000 0.3706; neighbours 3 Tb at 2.20 Å, 1 La at 2.34 Å
Volume 275.8 Å³ per formula unit, formation energy -1432 kcal/mol